Crystal structures (computed, ±5 kJ/mol per atom)

### TmNiGe
Space group C2/m (No. 12), 12 atoms in the conventional cell
Cell: a = 10.032 Å, b = 4.087 Å, c = 6.735 Å, β = 131.89 °
Tm ×4; neighbours 6 Ni at 2.90–3.17 Å, 6 Ge at 2.94–3.11 Å, 6 Tm at 3.33–4.09 Å
Ni ×4; neighbours 3 Ge at 2.37–2.56 Å, 1 Ni at 2.64 Å, 6 Tm at 2.90–3.17 Å
Ge ×4; neighbours 3 Ni at 2.37–2.56 Å, 1 Ge at 2.67 Å, 6 Tm at 2.94–3.11 Å
Volume 51.4 Å³ per formula unit, formation energy -229 kJ/mol

### CdNiVP2O13
Space group Cc (No. 9), 144 atoms in the conventional cell
Cell: a = 17.852 Å, b = 16.812 Å, c = 6.955 Å, β = 110.46 °
V ×4; neighbours 6 O at 1.59–2.23 Å
V ×4; neighbours 6 O at 1.59–2.23 Å
Cd ×4; neighbours 6 O at 2.22–2.47 Å
Cd ×4; neighbours 5 O at 2.24–2.35 Å
Ni ×4; neighbours 4 O at 1.73–1.92 Å
Ni ×4; neighbours 4 O at 1.72–1.94 Å
P ×4; neighbours 4 O at 1.50–1.57 Å
P ×4; neighbours 4 O at 1.51–1.57 Å
P ×4; neighbours 4 O at 1.52–1.57 Å
P ×4; neighbours 4 O at 1.51–1.56 Å
O ×4; neighbours 1 O at 1.21 Å
O ×4; neighbours 1 O at 1.20 Å
O ×4; neighbours 1 P at 1.53 Å, 1 V at 1.90 Å
O ×4; neighbours 1 P at 1.54 Å, 1 V at 1.89 Å
O ×4; neighbours 1 P at 1.54 Å, 1 V at 1.89 Å
O ×4; neighbours 1 P at 1.55 Å, 1 V at 1.91 Å
O ×4; neighbours 1 P at 1.54 Å, 2 Cd at 2.24–2.32 Å
O ×4; neighbours 1 P at 1.54 Å, 2 Cd at 2.22–2.28 Å
O ×4; neighbours 1 P at 1.53 Å, 2 Cd at 2.24–2.28 Å
O ×4; neighbours 1 P at 1.52 Å, 2 Cd at 2.33–2.35 Å
O ×4; neighbours 1 P at 1.50 Å, 1 Ni at 1.88 Å
O ×4; neighbours 1 P at 1.51 Å, 1 Ni at 1.90 Å
O ×4; neighbours 1 P at 1.52 Å, 1 Ni at 1.94 Å
O ×4; neighbours 1 P at 1.51 Å, 1 Ni at 1.92 Å
O ×4; neighbours 1 Ni at 1.76 Å
O ×4; neighbours 1 Ni at 1.78 Å, 1 Cd at 2.31 Å
O ×4; neighbours 1 O at 1.20 Å
O ×4; neighbours 1 O at 1.21 Å
O ×4; neighbours 1 Ni at 1.73 Å
O ×4; neighbours 1 Ni at 1.72 Å
O ×4; neighbours 1 P at 1.57 Å, 1 V at 1.92 Å, 1 Cd at 2.47 Å
O ×4; neighbours 1 P at 1.57 Å, 1 V at 1.92 Å, 1 Cd at 2.47 Å
O ×4; neighbours 1 P at 1.57 Å, 1 V at 1.81 Å
O ×4; neighbours 1 P at 1.56 Å, 1 V at 1.82 Å
O ×4; neighbours 2 V at 1.59–2.23 Å
O ×4; neighbours 2 V at 1.59–2.23 Å
Volume 244.5 Å³ per formula unit, formation energy -2650 kJ/mol

### Cu2SnV3P6O24
Space group P1 (No. 1), 36 atoms in the conventional cell
Cell: a = 8.405 Å, b = 8.486 Å, c = 8.502 Å, α = 91.43 °, β = 118.43 °, γ = 119.60 °
V ×1; neighbours 6 O at 1.82–1.96 Å
V ×1; neighbours 6 O at 1.94–2.10 Å
V ×1; neighbours 6 O at 1.86–1.93 Å
Cu ×1; neighbours 6 O at 2.00–2.31 Å
Cu ×1; neighbours 3 O at 1.96–2.11 Å
Sn ×1; neighbours 6 O at 1.98–2.09 Å
P ×1; neighbours 4 O at 1.52 Å
P ×1; neighbours 4 O at 1.51–1.54 Å
P ×1; neighbours 4 O at 1.51–1.54 Å
P ×1; neighbours 4 O at 1.50–1.56 Å
P ×1; neighbours 4 O at 1.51–1.58 Å
P ×1; neighbours 4 O at 1.49–1.55 Å
O ×1; neighbours 1 P at 1.51 Å, 1 V at 1.90 Å
O ×1; neighbours 1 P at 1.51 Å, 1 V at 1.92 Å
O ×1; neighbours 1 P at 1.52 Å, 1 V at 1.86 Å
O ×1; neighbours 1 P at 1.52 Å, 1 V at 1.96 Å, 1 Cu at 2.27 Å
O ×1; neighbours 1 P at 1.52 Å, 1 Sn at 1.98 Å
O ×1; neighbours 1 P at 1.53 Å, 1 V at 1.95 Å, 1 Cu at 2.11 Å
O ×1; neighbours 1 P at 1.54 Å, 1 Cu at 2.00 Å, 1 V at 2.10 Å
O ×1; neighbours 1 P at 1.54 Å, 1 V at 1.96 Å, 1 Cu at 2.05 Å
O ×1; neighbours 1 P at 1.51 Å, 1 V at 1.95 Å
O ×1; neighbours 1 P at 1.54 Å, 1 V at 1.82 Å
O ×1; neighbours 1 P at 1.56 Å, 1 Sn at 2.06 Å, 1 Cu at 2.16 Å
O ×1; neighbours 1 P at 1.51 Å, 1 V at 1.94 Å
O ×1; neighbours 1 P at 1.52 Å, 1 Sn at 1.98 Å
O ×1; neighbours 1 P at 1.54 Å, 1 V at 2.06 Å, 1 Cu at 2.09 Å
O ×1; neighbours 1 P at 1.55 Å, 1 V at 1.93 Å, 1 Cu at 1.96 Å
O ×1; neighbours 1 P at 1.52 Å, 1 Sn at 1.98 Å
O ×1; neighbours 1 P at 1.53 Å, 1 V at 1.90 Å
O ×1; neighbours 1 P at 1.58 Å, 1 Cu at 2.08 Å, 1 Sn at 2.09 Å
O ×1; neighbours 1 P at 1.53 Å, 1 V at 1.88 Å
O ×1; neighbours 1 P at 1.49 Å, 1 V at 1.97 Å
O ×1; neighbours 1 P at 1.55 Å, 1 Sn at 2.03 Å, 1 Cu at 2.31 Å
O ×1; neighbours 1 P at 1.54 Å, 1 V at 1.83 Å
O ×1; neighbours 1 P at 1.50 Å, 1 V at 1.92 Å
O ×1; neighbours 1 P at 1.51 Å, 1 V at 1.88 Å
Volume 436.0 Å³ per formula unit, formation energy -7955 kJ/mol

### W4Co2C
Space group Fd-3m (No. 227), 112 atoms in the conventional cell
Cell: a = 11.244 Å
Co ×32; neighbours 9 W at 2.42–2.90 Å, 3 Co at 2.58 Å
W ×16; neighbours 6 Co at 2.42 Å, 12 W at 2.89–3.98 Å
W ×48; neighbours 2 C at 2.11 Å, 4 Co at 2.70–2.90 Å, 10 W at 2.89–2.99 Å
C ×16; neighbours 6 W at 2.11 Å
Volume 88.8 Å³ per formula unit, formation energy -37 kJ/mol
Same arrangement of atoms: W4Ni2C

### Na3ScSn3Si3S3O24
Space group P1 (No. 1), 111 atoms in the conventional cell
Cell: a = 8.659 Å, b = 8.718 Å, c = 22.430 Å, α = 89.39 °, β = 89.86 °, γ = 60.41 °
Na: neighbours 5 to 7 O at 2.25–2.98 Å
Sc: neighbours 6 O at 1.94–2.63 Å
Si: neighbours 4 O at 1.59–1.65 Å
Sn: neighbours 6 O at 1.91–2.23 Å
S: neighbours 4 O at 1.44–1.49 Å
O: neighbours 0 to 1 S at 1.44–1.49 Å, 0 to 1 Sc at 1.94–2.63 Å, 0 to 1 Si at 1.59–1.65 Å, 0 to 3 Na at 2.25–2.98 Å, 0 to 1 Sn at 1.91–2.23 Å
Volume 490.8 Å³ per formula unit, formation energy -8110 kJ/mol

### Na2CuLuCl6
Space group Fm-3m (No. 225), 40 atoms in the conventional cell
Cell: a = 10.071 Å
Na ×8
Lu ×4; neighbours 6 Cl at 2.54 Å
Cu ×4; neighbours 6 Cl at 2.49 Å
Cl ×24; neighbours 1 Cu at 2.49 Å, 1 Lu at 2.54 Å
Volume 255.4 Å³ per formula unit, formation energy -1815 kJ/mol
Same arrangement of atoms: RbK2YI6, RbK2PrI6